## Relaxed crystal structures (computed, ±3 kJ/mol per atom)

Co2N6I3O3
Space group P1 (No. 1), 28 atoms in the conventional cell
Cell: a = 6.063 Å, b = 7.549 Å, c = 9.709 Å, α = 100.64 °, β = 93.47 °, γ = 92.89 °
Co ×1 at 0.5151 0.2366 0.1767; neighbours 3 N at 1.76–1.81 Å, 1 O at 1.77 Å
Co ×1 at 0.9914 0.6994 0.8036; neighbours 3 N at 1.81–1.85 Å, 1 O at 1.90 Å
Co ×1 at 0.5045 0.3835 0.5181; neighbours 3 N at 1.82–1.88 Å, 3 O at 1.84–2.36 Å
Co ×1 at 0.9889 0.8897 0.5065; neighbours 3 N at 1.78–1.85 Å, 3 O at 2.06–2.47 Å
I ×1 at 0.5526 0.5160 0.8633; neighbours 4 N at 1.96–2.15 Å, 1 I at 3.25 Å
I ×1 at 0.9981 0.9696 0.1781; neighbours 1 N at 1.97 Å
I ×1 at 0.4390 0.8939 0.7684; neighbours 2 N at 2.02–2.11 Å, 1 O at 2.25 Å, 1 I at 3.25 Å
I ×1 at 0.0291 0.4411 0.1868; neighbours 2 N at 2.01–2.12 Å
I ×1 at 0.4980 0.7859 0.2422; neighbours 1 N at 2.01 Å
I ×1 at 0.9978 0.2348 0.8115; neighbours 1 N at 2.03 Å
N ×1 at 0.5711 0.0074 0.1627; neighbours 1 Co at 1.76 Å, 1 I at 2.01 Å
N ×1 at 0.9041 0.4924 0.8604; neighbours 1 Co at 1.82 Å, 2 I at 2.03–2.15 Å
N ×1 at 0.7372 0.3317 0.0911; neighbours 1 Co at 1.81 Å, 1 I at 2.01 Å
N ×1 at 0.2474 0.2467 0.0989; neighbours 1 Co at 1.76 Å, 1 I at 2.12 Å
N ×1 at 0.7025 0.7515 0.8361; neighbours 1 Co at 1.85 Å, 2 I at 2.02–2.11 Å
N ×1 at 0.2859 0.6670 0.8077; neighbours 1 Co at 1.81 Å, 2 I at 2.02–2.12 Å
N ×1 at 0.7384 0.5521 0.5542; neighbours 1 O at 1.19 Å, 1 Co at 1.83 Å
N ×1 at 0.2545 0.5202 0.5363; neighbours 1 O at 1.18 Å, 1 Co at 1.88 Å
N ×1 at 0.7824 0.0501 0.5184; neighbours 1 O at 1.18 Å, 1 Co at 1.78 Å
N ×1 at 0.2314 0.0353 0.5097; neighbours 1 O at 1.19 Å, 1 Co at 1.79 Å
N ×1 at 0.5096 0.3294 0.6929; neighbours 1 Co at 1.82 Å, 1 I at 1.96 Å
N ×1 at 0.9483 0.8111 0.3143; neighbours 1 Co at 1.85 Å, 1 I at 1.97 Å
O ×1 at 0.5001 0.3998 0.3315; neighbours 2 Co at 1.77–1.84 Å
O ×1 at 0.0731 0.8952 0.7156; neighbours 2 Co at 1.90–2.06 Å, 1 I at 2.25 Å
O ×1 at 0.7755 0.1744 0.4604; neighbours 1 N at 1.18 Å, 1 Co at 2.36 Å
O ×1 at 0.2452 0.1585 0.4497; neighbours 1 N at 1.19 Å, 1 Co at 2.23 Å
O ×1 at 0.7181 0.6889 0.5114; neighbours 1 N at 1.19 Å, 1 Co at 2.19 Å
O ×1 at 0.2607 0.6561 0.4936; neighbours 1 N at 1.18 Å, 1 Co at 2.47 Å
Volume 217.6 Å³ per formula unit, formation energy 1114 kJ/mol

Li4SbTe3O12
Space group P2 (No. 3), 20 atoms in the conventional cell
Cell: a = 5.040 Å, b = 9.067 Å, c = 5.101 Å, β = 96.36 °
Li ×1 at 0.5000 0.3184 0.0000; neighbours 4 O at 1.92–2.09 Å
Li ×1 at 0.0000 0.1368 0.0000; neighbours 4 O at 2.03–2.13 Å
Li ×1 at 0.5000 0.6795 0.5000; neighbours 4 O at 1.91–2.19 Å
Li ×1 at 0.0000 0.8545 0.5000; neighbours 4 O at 1.97–2.18 Å
Sb ×1 at 0.5000 0.8948 0.0000; neighbours 6 O at 1.94–2.05 Å
Te ×1 at 0.0000 0.5974 0.0000; neighbours 6 O at 1.95–2.21 Å
Te ×1 at 0.5000 0.0844 0.5000; neighbours 6 O at 1.86–2.01 Å
Te ×1 at 0.0000 0.4033 0.5000; neighbours 4 O at 1.97–2.05 Å
O ×2 at 0.7354 0.7502 0.1865; neighbours 1 Sb at 1.94 Å, 2 Li at 2.18 Å, 1 Te at 2.21 Å
O ×2 at 0.7856 0.4449 0.1433; neighbours 1 Li at 1.92 Å, 2 Te at 1.95–2.05 Å
O ×2 at 0.7227 0.0514 0.2164; neighbours 1 Te at 1.95 Å, 1 Li at 2.03 Å, 1 Sb at 2.05 Å
O ×2 at 0.2133 0.5575 0.3510; neighbours 1 Li at 1.91 Å, 2 Te at 1.97–2.02 Å
O ×2 at 0.2949 0.9206 0.3060; neighbours 1 Li at 1.97 Å, 1 Sb at 1.98 Å, 1 Te at 2.01 Å
O ×2 at 0.2970 0.2202 0.2911; neighbours 1 Te at 1.86 Å, 2 Li at 2.09–2.13 Å
Volume 231.7 Å³ per formula unit, formation energy -2998 kJ/mol